Polymorphs of NaC2 (calculated, ±7 meV/atom)

1) Immm, 45.1 Å³ per formula unit, relative energy 70 meV/atom; a = 3.603 Å, b = 4.740 Å, c = 5.278 Å
   Na (0.500, 0.500, 0.500): 8 C at 2.64–2.71 Å, 10 Na at 3.60–3.98 Å
   C (0.676, 0.500, 0.000): 1 C at 1.27 Å, 4 Na at 2.64–2.71 Å
2) P4_332, 24.2 Å³ per formula unit, relative energy 0 meV/atom; a = 4.591 Å
   Na (0.375, 0.875, 0.625): 14 C at 2.18–2.62 Å, 6 Na at 2.81 Å
   C (0.649, 0.149, 0.351): 3 C at 1.64 Å, 7 Na at 2.18–2.62 Å